## Crystal structures (calculated, machine-learned potential, ±0.03 eV per atom)

MgCo4Ni2O8
Space group Cm (No. 8), 30 atoms in the conventional cell
Cell: a = 12.496 Å, b = 5.497 Å, c = 5.455 Å, β = 115.78 °
Mg ×2; neighbours 4 O at 1.99–2.02 Å
Co ×2; neighbours 4 O at 2.04–2.08 Å
Co ×2; neighbours 5 O at 1.89–2.06 Å, 1 Co at 2.50 Å
Co ×2; neighbours 5 O at 1.89–2.05 Å, 1 Co at 2.50 Å
Co ×2; neighbours 4 O at 1.95 Å
Ni ×4; neighbours 4 O at 1.87 Å
O ×2; neighbours 2 Ni at 1.87 Å, 2 Co at 2.06–2.08 Å
O ×4; neighbours 3 Co at 1.89–2.04 Å
O ×2; neighbours 2 Ni at 1.87 Å, 2 Co at 2.05–2.08 Å
O ×4; neighbours 3 Co at 1.93–1.95 Å, 1 Mg at 1.99 Å
O ×2; neighbours 2 Ni at 1.87 Å, 1 Co at 1.95 Å, 1 Mg at 2.02 Å
O ×2; neighbours 2 Ni at 1.87 Å, 1 Co at 1.95 Å, 1 Mg at 2.02 Å
Volume 168.7 Å³ per formula unit, formation energy -15.84 eV per formula unit

MgTe2O5
Space group Pbcn (No. 60), 32 atoms in the conventional cell
Cell: a = 7.219 Å, b = 10.631 Å, c = 5.962 Å
Mg ×4; neighbours 6 O at 2.07–2.13 Å
Te ×8; neighbours 4 O at 1.85–2.39 Å
O ×4; neighbours 2 Te at 1.99 Å
O ×8; neighbours 1 Te at 1.85 Å, 2 Mg at 2.07 Å
O ×8; neighbours 2 Te at 1.86–2.39 Å, 1 Mg at 2.13 Å
Volume 114.4 Å³ per formula unit, formation energy -13.52 eV per formula unit


## Crystal structures (±0.07 eV per atom)

Ba2CaCu2HgO6
Space group P4/mmm (No. 123), 12 atoms in the conventional cell
Cell: a = 3.857 Å, c = 12.730 Å
Ba ×2; neighbours 8 O at 2.70–2.89 Å
Ca ×1; neighbours 8 O at 2.48 Å
Cu ×2; neighbours 4 O at 1.93 Å
Hg ×1; neighbours 2 O at 1.96 Å
O ×2; neighbours 1 Hg at 1.96 Å, 4 Ba at 2.89 Å
O ×4; neighbours 2 Cu at 1.93 Å, 2 Ca at 2.48 Å, 2 Ba at 2.70 Å
Volume 189.4 Å³ per formula unit, formation energy -23.26 eV per formula unit

MgSi2
Space group Cm (No. 8), 24 atoms in the conventional cell
Cell: a = 9.711 Å, b = 3.514 Å, c = 12.416 Å, β = 109.02 °
Mg ×2; neighbours 9 Si at 2.69–3.05 Å, 4 Mg at 3.13–3.51 Å
Mg ×2; neighbours 10 Si at 2.80–2.94 Å, 4 Mg at 3.21–3.51 Å
Mg ×2; neighbours 7 Si at 2.69–3.11 Å, 6 Mg at 3.21–3.51 Å
Mg ×2; neighbours 8 Si at 2.77–2.96 Å, 6 Mg at 3.13–3.51 Å
Si ×2; neighbours 4 Si at 2.45–2.62 Å, 4 Mg at 2.90–2.94 Å
Si ×2; neighbours 5 Si at 2.52–2.60 Å, 4 Mg at 2.69–2.85 Å
Si ×2; neighbours 4 Si at 2.55–2.60 Å, 5 Mg at 2.84–2.96 Å
Si ×2; neighbours 4 Si at 2.54–2.58 Å, 5 Mg at 2.92–2.96 Å
Si ×2; neighbours 5 Si at 2.45–2.60 Å, 3 Mg at 2.80–3.05 Å
Si ×2; neighbours 6 Si at 2.58–2.62 Å, 3 Mg at 2.80–2.90 Å
Si ×2; neighbours 4 Si at 2.54 Å, 5 Mg at 2.69–2.93 Å
Si ×2; neighbours 4 Si at 2.55 Å, 5 Mg at 2.86–3.11 Å
Volume 50.1 Å³ per formula unit, formation energy 0.64 eV per formula unit

U
Space group Cmcm (No. 63), 4 atoms in the conventional cell
Cell: a = 2.802 Å, b = 5.982 Å, c = 4.857 Å
U ×4; neighbours 18 U at 2.68–4.86 Å
Volume 20.4 Å³ per formula unit, formation energy 0.00 eV per formula unit

TlYO2
Space group R-3m (No. 166), 12 atoms in the conventional cell
Cell: a = 3.462 Å, c = 19.166 Å
Y ×3; neighbours 6 O at 2.29 Å
Tl ×3; neighbours 6 O at 2.88 Å
O ×6; neighbours 3 Y at 2.29 Å, 3 Tl at 2.88 Å
Volume 66.3 Å³ per formula unit, formation energy -10.35 eV per formula unit

UIrSi
Space group Pnma (No. 62), 12 atoms in the conventional cell
Cell: a = 6.846 Å, b = 4.250 Å, c = 7.381 Å
U ×4; neighbours 6 Ir at 2.86–3.23 Å, 6 Si at 2.96–3.11 Å, 8 U at 3.50–4.90 Å
Si ×4; neighbours 4 Ir at 2.49–2.70 Å, 6 U at 2.96–3.11 Å
Ir ×4; neighbours 4 Si at 2.49–2.70 Å, 6 U at 2.86–3.23 Å
Volume 53.7 Å³ per formula unit, formation energy -2.39 eV per formula unit

VNi6Ga
Space group P4/mmm (No. 123), 8 atoms in the conventional cell
Cell: a = 3.548 Å, c = 7.070 Å
V ×1; neighbours 12 Ni at 2.48–2.51 Å, 4 V at 3.55 Å
Ga ×1; neighbours 12 Ni at 2.51–2.53 Å
Ni ×1; neighbours 4 Ga at 2.51 Å, 8 Ni at 2.53 Å
Ni ×1; neighbours 8 Ni at 2.48 Å, 4 V at 2.51 Å
Ni ×4; neighbours 8 Ni at 2.48–2.53 Å, 2 V at 2.48 Å, 2 Ga at 2.53 Å
Volume 89.0 Å³ per formula unit, formation energy -2.48 eV per formula unit